Relaxed crystal structures (computed, ±0.03 eV per atom)

Hg2IO
Space group C2/c (No. 15), 32 atoms in the conventional cell
Cell: a = 17.613 Å, b = 6.945 Å, c = 6.609 Å, β = 101.49 °
Hg ×8 at 0.0735 0.8362 0.2775
Hg ×8 at 0.2541 0.6004 0.2796
I ×8 at 0.3872 0.8328 0.1740
O ×8 at 0.1966 0.8576 0.3419
Volume 99.0 Å³ per formula unit, formation energy -1.54 eV per formula unit

---

HgI2O6
Space group P2_1 (No. 4), 18 atoms in the conventional cell
Cell: a = 5.718 Å, b = 5.604 Å, c = 8.914 Å, β = 102.29 °
Hg ×2 at 0.5804 0.2453 0.6728
I ×2 at 0.9282 0.7708 0.6514
I ×2 at 0.7731 0.7309 0.0750
O ×2 at 0.9765 0.4230 0.8425
O ×2 at 0.8327 0.0053 0.5122
O ×2 at 0.8073 0.9198 0.8016
O ×2 at 0.4703 0.4316 0.9174
O ×2 at 0.3322 0.0831 0.4302
O ×2 at 0.2678 0.0693 0.7533
Volume 139.6 Å³ per formula unit, formation energy -3.53 eV per formula unit